## Crystal structure (computed, machine-learned potential, ±0.03 eV/atom)

Li2CoCuP2O8
Space group P2_1/m (No. 11), 28 atoms in the conventional cell
Cell: a = 4.671 Å, b = 5.981 Å, c = 9.936 Å, β = 91.79 °
Li ×2; neighbours 6 O at 2.08–2.22 Å
Li ×2; neighbours 6 O at 2.11–2.14 Å
Co ×2; neighbours 6 O at 2.04–2.17 Å
Cu ×2; neighbours 6 O at 1.94–2.33 Å
P ×2; neighbours 4 O at 1.53 Å
P ×2; neighbours 4 O at 1.52–1.55 Å
O ×2; neighbours 1 P at 1.54 Å, 1 Co at 2.05 Å, 2 Li at 2.09 Å
O ×2; neighbours 1 P at 1.53 Å, 1 Cu at 1.98 Å, 2 Li at 2.22 Å
O ×2; neighbours 1 P at 1.52 Å, 2 Li at 2.11 Å, 1 Co at 2.17 Å
O ×2; neighbours 1 P at 1.55 Å, 1 Cu at 1.94 Å, 2 Li at 2.14 Å
O ×4; neighbours 1 P at 1.55 Å, 1 Co at 2.04 Å, 1 Li at 2.08 Å, 1 Cu at 2.33 Å
O ×4; neighbours 1 P at 1.55 Å, 1 Cu at 2.03 Å, 1 Li at 2.12 Å, 1 Co at 2.17 Å
Volume 138.7 Å³ per formula unit, formation energy -2.231 eV/atom